Relaxed crystal structures (computed, ±1.2 kcal/mol per atom)

Mg3Sn
Space group I4/mmm (No. 139), 8 atoms in the conventional cell
Cell: a = 4.439 Å, c = 9.043 Å
Mg ×2 at 0.5000 0.5000 0.0000; neighbours 4 Sn at 3.14 Å, 8 Mg at 3.17 Å
Mg ×4 at 0.5000 0.0000 0.2500; neighbours 8 Mg at 3.14–3.17 Å, 4 Sn at 3.17 Å
Sn ×2 at 0.5000 0.5000 0.5000; neighbours 12 Mg at 3.14–3.17 Å
Volume 89.1 Å³ per formula unit, formation energy -12 kcal/mol
Same arrangement of atoms: KEu3, K3Ba, Eu3Th, Sr3Sc

VGe2O6
Space group C2/c (No. 15), 36 atoms in the conventional cell
Cell: a = 9.888 Å, b = 8.764 Å, c = 5.497 Å, β = 110.53 °
V ×4 at 0.5000 0.3988 0.7500; neighbours 6 O at 1.81–2.11 Å
Ge ×8 at 0.7033 0.0873 0.7646; neighbours 4 O at 1.72–1.77 Å
O ×8 at 0.6317 0.0213 0.4505; neighbours 2 Ge at 1.72 Å
O ×8 at 0.6458 0.7234 0.2419; neighbours 1 Ge at 1.74 Å, 1 V at 1.81 Å
O ×8 at 0.8932 0.0692 0.8839; neighbours 1 Ge at 1.77 Å, 2 V at 1.94–2.11 Å
Volume 111.5 Å³ per formula unit, formation energy -427 kcal/mol

LiSr2Ta2N2O4
Space group C2/m (No. 12), 22 atoms in the conventional cell
Cell: a = 8.171 Å, b = 7.998 Å, c = 5.824 Å, β = 134.47 °
Sr ×4 at 0.7106 0.0000 0.4145; neighbours 8 O at 2.60–3.30 Å, 4 N at 2.64–3.15 Å
Li ×2 at 0.0000 0.0000 0.0000; neighbours 2 N at 2.00 Å, 2 O at 2.00 Å
Ta ×4 at 0.7500 0.2500 0.0000; neighbours 4 O at 2.01–2.09 Å, 2 N at 2.04 Å
N ×4 at 0.0000 0.7502 0.0000; neighbours 1 Li at 2.00 Å, 2 Ta at 2.04 Å, 4 Sr at 2.64–3.15 Å
O ×4 at 0.2700 0.0000 0.0522; neighbours 1 Li at 2.00 Å, 2 Ta at 2.01 Å, 4 Sr at 2.60–3.30 Å
O ×4 at 0.5000 0.2782 0.5000; neighbours 2 Ta at 2.09 Å, 4 Sr at 2.71–3.06 Å
Volume 135.8 Å³ per formula unit, formation energy -570 kcal/mol

Li3V2P3O12
Space group C2 (No. 5), 160 atoms in the conventional cell
Cell: a = 16.680 Å, b = 7.450 Å, c = 16.372 Å, β = 120.00 °
Li ×4 at 0.6256 0.8282 0.9482; neighbours 4 O at 1.88–2.20 Å
Li ×4 at 0.1575 0.9204 0.2900; neighbours 4 O at 1.91–2.17 Å
Li ×2 at 0.0000 0.6989 0.0000; neighbours 4 O at 1.98 Å
Li ×4 at 0.2106 0.8020 0.6932; neighbours 4 O at 1.78–2.01 Å
Li ×4 at 0.1280 0.6716 0.4310; neighbours 4 O at 1.88–2.42 Å
Li ×4 at 0.6551 0.6054 0.8251; neighbours 4 O at 1.94–2.40 Å
Li ×2 at 0.0000 0.3032 0.5000; neighbours 4 O at 1.96–2.02 Å
V ×4 at 0.4491 0.8015 0.7328; neighbours 7 O at 2.01–2.39 Å
V ×4 at 0.3284 0.6176 0.4116; neighbours 6 O at 1.92–2.14 Å
V ×4 at 0.9479 0.6923 0.2294; neighbours 7 O at 1.98–2.25 Å
V ×4 at 0.8271 0.8895 0.9093; neighbours 6 O at 1.93–2.14 Å
P ×4 at 0.9910 0.9920 0.8731; neighbours 4 O at 1.52–1.55 Å
P ×4 at 0.2920 0.7876 0.5716; neighbours 4 O at 1.52–1.55 Å
P ×4 at 0.1365 0.5625 0.2093; neighbours 4 O at 1.51–1.57 Å
P ×4 at 0.9894 0.0037 0.3712; neighbours 4 O at 1.52–1.56 Å
P ×4 at 0.7910 0.7025 0.0663; neighbours 4 O at 1.53–1.55 Å
P ×4 at 0.1322 0.4333 0.7091; neighbours 4 O at 1.52–1.56 Å
O ×4 at 0.7586 0.7676 0.9653; neighbours 1 P at 1.54 Å, 1 V at 2.00 Å, 2 Li at 2.14–2.40 Å
O ×4 at 0.8366 0.8540 0.1402; neighbours 1 P at 1.55 Å, 1 Li at 1.94 Å, 1 V at 2.08 Å
O ×4 at 0.8914 0.9851 0.3597; neighbours 1 P at 1.56 Å, 1 V at 1.92 Å, 1 Li at 2.01 Å
O ×4 at 0.0269 0.1186 0.7126; neighbours 1 P at 1.52 Å, 1 Li at 2.01 Å, 1 V at 2.02 Å
O ×4 at 0.0408 0.4445 0.7135; neighbours 1 P at 1.56 Å, 2 V at 2.01–2.04 Å
O ×4 at 0.9439 0.1028 0.5379; neighbours 1 P at 1.53 Å, 1 V at 2.00 Å, 1 Li at 2.02 Å
O ×4 at 0.0249 0.1817 0.8668; neighbours 1 P at 1.55 Å, 1 Li at 1.88 Å, 1 V at 2.11 Å
O ×4 at 0.3682 0.9280 0.6037; neighbours 1 P at 1.52 Å, 1 Li at 1.91 Å, 1 V at 2.08 Å
O ×4 at 0.2067 0.6771 0.2935; neighbours 1 P at 1.54 Å, 1 Li at 1.98 Å, 1 V at 2.03 Å
O ×4 at 0.2946 0.3586 0.4294; neighbours 1 P at 1.53 Å, 2 Li at 2.01–2.42 Å, 1 V at 2.07 Å
O ×4 at 0.1200 0.6482 0.1164; neighbours 1 P at 1.54 Å, 1 Li at 1.99 Å, 1 V at 2.14 Å
O ×4 at 0.2599 0.7181 0.4722; neighbours 1 P at 1.53 Å, 1 Li at 1.98 Å, 1 V at 2.00 Å
O ×4 at 0.8353 0.3671 0.7763; neighbours 1 P at 1.51 Å, 1 Li at 1.89 Å, 1 V at 2.39 Å
O ×4 at 0.3387 0.6391 0.6473; neighbours 1 P at 1.55 Å, 1 Li at 1.91 Å, 1 V at 2.06 Å
O ×4 at 0.8905 0.0088 0.8534; neighbours 1 P at 1.55 Å, 1 V at 1.93 Å, 1 Li at 2.17 Å
O ×4 at 0.0226 0.8768 0.2099; neighbours 1 P at 1.52 Å, 1 V at 1.98 Å, 1 Li at 1.99 Å
O ×4 at 0.0440 0.5483 0.2116; neighbours 1 P at 1.57 Å, 2 V at 2.03–2.07 Å
O ×4 at 0.9440 0.8963 0.0353; neighbours 1 P at 1.52 Å, 1 Li at 1.98 Å, 1 V at 2.01 Å
O ×4 at 0.8683 0.5629 0.1004; neighbours 1 P at 1.53 Å, 1 Li at 1.95 Å, 1 V at 2.08 Å
O ×4 at 0.0217 0.8140 0.3647; neighbours 1 P at 1.54 Å, 1 Li at 1.88 Å, 1 V at 2.13 Å
O ×4 at 0.7042 0.8224 0.7913; neighbours 1 P at 1.52 Å, 1 Li at 2.01 Å, 1 V at 2.05 Å
O ×4 at 0.7973 0.1310 0.9394; neighbours 1 P at 1.53 Å, 1 V at 1.99 Å, 1 Li at 2.20 Å
O ×4 at 0.1168 0.3558 0.6150; neighbours 1 P at 1.54 Å, 1 Li at 1.96 Å, 1 V at 2.14 Å
O ×4 at 0.8449 0.6318 0.2762; neighbours 1 P at 1.52 Å, 1 Li at 1.78 Å, 1 V at 2.25 Å
Volume 220.2 Å³ per formula unit, formation energy -1189 kcal/mol